# Crystal structures (computed, ±5 kJ/mol per atom)

Na5AuH36Te2O28
Space group P-1 (No. 2), 72 atoms in the conventional cell
Cell: a = 5.896 Å, b = 8.875 Å, c = 12.577 Å, α = 98.42 °, β = 97.93 °, γ = 93.76 °
Na ×1 at 0.0000 0.0000 0.5000; neighbours 6 O at 2.33–2.48 Å
Na ×2 at 0.6526 0.6716 0.0445; neighbours 6 O at 2.33–2.54 Å
Na ×2 at 0.6758 0.7783 0.3189; neighbours 6 O at 2.28–2.50 Å
Te ×2 at 0.8211 0.7536 0.8054; neighbours 6 O at 1.84–2.01 Å
H ×2 at 0.1456 0.7115 0.7022; neighbours 1 O at 0.98 Å
H ×2 at 0.4073 0.7664 0.8337; neighbours 1 O at 0.97 Å
H ×2 at 0.1200 0.4805 0.7918; neighbours 1 O at 0.99 Å
H ×2 at 0.3822 0.5233 0.8178; neighbours 1 O at 0.97 Å
H ×2 at 0.0098 0.6889 0.5158; neighbours 1 O at 0.97 Å
H ×2 at 0.7903 0.7393 0.5605; neighbours 1 O at 0.99 Å
H ×2 at 0.4268 0.6468 0.6168; neighbours 1 O at 0.99 Å
H ×2 at 0.2679 0.4919 0.5748; neighbours 1 O at 0.97 Å
H ×2 at 0.8334 0.1904 0.6618; neighbours 1 O at 0.98 Å
H ×2 at 0.8980 0.0671 0.7349; neighbours 1 O at 0.97 Å
H ×2 at 0.5578 0.0596 0.8537; neighbours 1 O at 0.98 Å
H ×2 at 0.2992 0.0100 0.8293; neighbours 1 O at 0.96 Å
H ×2 at 0.7244 0.4244 0.6849; neighbours 1 O at 0.99 Å
H ×2 at 0.6702 0.3586 0.5605; neighbours 1 O at 0.97 Å
H ×2 at 0.7876 0.4575 0.8942; neighbours 1 O at 0.98 Å
H ×2 at 0.8344 0.3589 0.9880; neighbours 1 O at 0.97 Å
H ×2 at 0.4798 0.9096 0.6211; neighbours 1 O at 0.98 Å
H ×2 at 0.2487 0.9187 0.6586; neighbours 1 O at 0.97 Å
Au ×1 at 0.0000 0.0000 0.0000; neighbours 4 O at 1.98 Å
O ×2 at 0.1245 0.7988 0.7558; neighbours 1 H at 0.98 Å, 1 Te at 2.01 Å
O ×2 at 0.6595 0.7651 0.6703; neighbours 1 Te at 1.85 Å
O ×2 at 0.8595 0.5475 0.7866; neighbours 1 Te at 1.84 Å
O ×2 at 0.5377 0.7199 0.8679; neighbours 1 H at 0.97 Å, 1 Te at 1.97 Å, 1 Na at 2.34 Å
O ×2 at 0.9777 0.7757 0.9558; neighbours 1 Te at 1.96 Å, 1 Au at 1.98 Å, 1 Na at 2.54 Å
O ×2 at 0.8314 0.9768 0.8498; neighbours 1 Te at 1.97 Å, 1 Au at 1.99 Å
O ×2 at 0.2692 0.4359 0.7951; neighbours 2 H at 0.97–0.99 Å, 2 Na at 2.28–2.36 Å
O ×2 at 0.8638 0.7282 0.4937; neighbours 2 H at 0.97–0.99 Å, 2 Na at 2.44–2.48 Å
O ×2 at 0.2739 0.6018 0.5776; neighbours 2 H at 0.97–0.99 Å
O ×2 at 0.9411 0.1133 0.6742; neighbours 2 H at 0.97 Å, 2 Na at 2.35–2.38 Å
O ×2 at 0.4069 0.0998 0.8480; neighbours 2 H at 0.96 Å, 2 Na at 2.34–2.50 Å
O ×2 at 0.6522 0.3345 0.6318; neighbours 2 H at 0.97–0.99 Å, 1 Na at 2.32 Å
O ×2 at 0.7258 0.4237 0.9561; neighbours 2 H at 0.97 Å, 2 Na at 2.33–2.41 Å
O ×2 at 0.3381 0.9596 0.6084; neighbours 2 H at 0.97 Å, 2 Na at 2.33–2.38 Å
Volume 642.3 Å³ per formula unit, formation energy -8451 kJ/mol

AuHO2
Space group Pmn2_1 (No. 31), 8 atoms in the conventional cell
Cell: a = 3.017 Å, b = 6.725 Å, c = 4.543 Å
H ×2 at 0.5000 0.2616 0.3317; neighbours 1 O at 1.03 Å
Au ×2 at 0.0000 0.2419 0.7859; neighbours 4 O at 1.98–2.01 Å
O ×2 at 0.0000 0.8428 0.5400; neighbours 2 Au at 1.98 Å
O ×2 at 0.0000 0.6633 0.0288; neighbours 1 H at 1.03 Å, 2 Au at 2.01 Å
Volume 46.1 Å³ per formula unit, formation energy -155 kJ/mol

* * *

AuHO2
Space group Cm (No. 8), 8 atoms in the conventional cell
Cell: a = 6.885 Å, b = 3.020 Å, c = 4.480 Å, β = 91.54 °
H ×2 at 0.4863 0.5000 0.5325; neighbours 1 O at 1.03 Å
Au ×2 at 0.0067 0.5000 0.9910; neighbours 4 O at 1.98–2.01 Å
O ×2 at 0.0951 0.0000 0.2476; neighbours 2 Au at 1.98 Å
O ×2 at 0.4120 0.5000 0.7290; neighbours 1 H at 1.03 Å, 2 Au at 2.01 Å
Volume 46.6 Å³ per formula unit, formation energy -150 kJ/mol

---

AuTi3H3
Space group Pm-3n (No. 223), 14 atoms in the conventional cell
Cell: a = 5.257 Å
Ti ×6 at 0.5000 0.0000 0.2500; neighbours 4 H at 1.86 Å, 2 Ti at 2.63 Å
H ×6 at 0.0000 0.5000 0.2500; neighbours 4 Ti at 1.86 Å
Au ×2 at 0.0000 0.0000 0.0000
Volume 72.6 Å³ per formula unit, formation energy -303 kJ/mol

---

HfAu
Space group P4/nmm (No. 129), 4 atoms in the conventional cell, origin choice 2
Cell: a = 3.458 Å, c = 6.296 Å
Hf ×2 at 0.2500 0.2500 0.8509; neighbours 6 Au at 2.83–3.31 Å, 8 Hf at 3.08–3.46 Å
Au ×2 at 0.2500 0.2500 0.3763; neighbours 6 Hf at 2.83–3.31 Å, 4 Au at 2.90 Å
Volume 37.7 Å³ per formula unit, formation energy -110 kJ/mol

---

HfAu3
Space group Pmmn (No. 59), 8 atoms in the conventional cell, origin choice 2
Cell: a = 4.770 Å, b = 5.980 Å, c = 4.874 Å
Hf ×2 at 0.2500 0.7500 0.1617; neighbours 12 Au at 2.85–2.99 Å, 4 Hf at 4.14 Å
Au ×4 at 0.2500 0.0028 0.6650; neighbours 8 Au at 2.83–3.02 Å, 4 Hf at 2.85–2.93 Å
Au ×2 at 0.7500 0.7500 0.8397; neighbours 8 Au at 2.83–2.95 Å, 4 Hf at 2.85–2.99 Å
Volume 69.5 Å³ per formula unit, formation energy -193 kJ/mol